## Relaxed crystal structure (calculated, machine-learned potential, ±0.03 eV per atom)

RbK2PdF6
Space group I4/mmm (No. 139), 20 atoms in the conventional cell
Cell: a = 6.320 Å, c = 9.414 Å
K ×4 at 0.5000 0.0000 0.7500
Rb ×2 at 0.5000 0.5000 0.0000
Pd ×2 at 0.0000 0.0000 0.0000
F ×8 at 0.2160 0.7840 0.0000
F ×4 at 0.5000 0.5000 0.7277
Volume 188.0 Å³ per formula unit, formation energy -22.97 eV per formula unit